Relaxed crystal structures (computed, from a machine-learned potential, ±5 kJ/mol per atom)

### ZnNiLa2O6
Space group R-3 (No. 148), 30 atoms in the conventional cell
Cell: a = 5.504 Å, c = 13.075 Å
La ×6 at 0.3333 0.6667 0.4177
Zn ×3 at 0.3333 0.6667 0.1667
Ni ×3 at 0.6667 0.3333 0.3333
O ×18 at 0.6833 0.8999 0.0812
Volume 114.4 Å³ per formula unit, formation energy −2482 kJ/mol

### LaNi2P2
Space group I4/mmm (No. 139), 10 atoms in the conventional cell
Cell: a = 3.997 Å, c = 9.548 Å
La ×2 at 0.5000 0.5000 0.5000
Ni ×4 at 0.0000 0.5000 0.7500
P ×4 at 0.0000 0.0000 0.6292
Volume 76.3 Å³ per formula unit, formation energy −513 kJ/mol

### La4Ni3Pb4
Space group R3 (No. 146), 33 atoms in the conventional cell
Cell: a = 9.617 Å, c = 10.549 Å
La ×9 at 0.4176 0.3441 0.9244
La ×3 at 0.6667 0.3333 0.4494
Ni ×9 at 0.5322 0.1750 0.7194
Pb ×9 at 0.6793 0.7272 0.8515
Pb ×3 at 0.6667 0.3333 0.1333
Volume 281.6 Å³ per formula unit, formation energy −457 kJ/mol

### La5NiPb3
Space group P6_3/mcm (No. 193), 18 atoms in the conventional cell
Cell: a = 9.565 Å, c = 6.990 Å
La ×6 at 0.0000 0.7554 0.7500
La ×4 at 0.6667 0.3333 0.5000
Ni ×2 at 0.0000 0.0000 0.5000
Pb ×6 at 0.0000 0.3960 0.7500
Volume 276.9 Å³ per formula unit, formation energy −590 kJ/mol

---

### LaRhNi4
Space group Cmmm (No. 65), 12 atoms in the conventional cell
Cell: a = 4.943 Å, b = 8.982 Å, c = 3.981 Å
La ×2 at 0.0000 0.5000 0.5000
Ni ×4 at 0.5000 0.3233 0.5000
Ni ×4 at 0.2500 0.2500 0.0000
Rh ×2 at 0.5000 0.5000 0.0000
Volume 88.4 Å³ per formula unit, formation energy -172 kJ/mol

### LaRh2Ni3
Space group Cmmm (No. 65), 12 atoms in the conventional cell
Cell: a = 5.282 Å, b = 8.689 Å, c = 4.007 Å
La ×2 at 0.0000 0.0000 0.0000
Ni ×4 at 0.0000 0.3426 0.0000
Ni ×2 at 0.5000 0.0000 0.5000
Rh ×4 at 0.2500 0.7500 0.5000
Volume 91.9 Å³ per formula unit, formation energy -187 kJ/mol